Relaxed crystal structures (calculated, machine-learned potential, ±0.05 eV per atom)

Cs2HgBiI6
Space group Fm-3m (No. 225), 40 atoms in the conventional cell
Cell: a = 12.099 Å
Cs ×8 at 0.2500 0.7500 0.7500; neighbours 12 I at 4.28 Å
Hg ×4 at 0.0000 0.0000 0.0000; neighbours 6 I at 3.00 Å
Bi ×4 at 0.0000 0.5000 0.0000; neighbours 6 I at 3.05 Å
I ×24 at 0.2524 0.5000 0.0000; neighbours 1 Hg at 3.00 Å, 1 Bi at 3.05 Å, 4 Cs at 4.28 Å
Volume 442.7 Å³ per formula unit, formation energy -9.13 eV per formula unit

Cs3Bi2I9
Space group C2/c (No. 15), 56 atoms in the conventional cell
Cell: a = 8.260 Å, b = 14.355 Å, c = 21.182 Å, β = 93.75 °
Cs ×4 at 0.5000 0.4878 0.2500; neighbours 12 I at 3.92–4.77 Å
Cs ×8 at 0.5078 0.1696 0.5758; neighbours 12 I at 3.88–4.77 Å
Bi ×8 at 0.5157 0.1617 0.1555; neighbours 6 I at 2.92–3.25 Å
I ×8 at 0.7714 0.4232 0.5676; neighbours 1 Bi at 2.92 Å, 4 Cs at 3.88–4.77 Å
I ×8 at 0.7654 0.2461 0.2657; neighbours 2 Bi at 3.18–3.25 Å, 4 Cs at 3.93–4.77 Å
I ×8 at 0.9733 0.1639 0.9170; neighbours 1 Bi at 2.94 Å, 4 Cs at 3.99–4.28 Å
I ×8 at 0.7895 0.0811 0.0910; neighbours 1 Bi at 2.95 Å, 4 Cs at 3.92–4.36 Å
I ×4 at 0.0000 0.4858 0.2500; neighbours 2 Bi at 3.23 Å, 4 Cs at 4.13–4.32 Å
Volume 626.6 Å³ per formula unit, formation energy -14.60 eV per formula unit

Cs2TlBiI6
Space group Fm-3m (No. 225), 40 atoms in the conventional cell
Cell: a = 12.434 Å
Cs ×8 at 0.2500 0.2500 0.2500; neighbours 12 I at 4.40 Å
Tl ×4 at 0.0000 0.0000 0.0000; neighbours 6 I at 3.18 Å
Bi ×4 at 0.5000 0.0000 0.0000; neighbours 6 I at 3.03 Å
I ×24 at 0.2439 0.0000 0.5000; neighbours 1 Bi at 3.03 Å, 1 Tl at 3.18 Å, 4 Cs at 4.40 Å
Volume 480.6 Å³ per formula unit, formation energy -9.88 eV per formula unit

Cs7In4Bi6
Space group P-1 (No. 2), 68 atoms in the conventional cell
Cell: a = 10.085 Å, b = 10.126 Å, c = 27.454 Å, α = 94.43 °, β = 91.46 °, γ = 90.30 °
Cs ×2 at 0.5158 0.4745 0.0743; neighbours 4 In at 3.71–4.49 Å, 6 Bi at 3.80–4.18 Å, 7 Cs at 4.16–5.78 Å
Cs ×2 at 0.6277 0.1917 0.1786; neighbours 6 Bi at 3.78–4.19 Å, 7 Cs at 3.91–5.72 Å, 3 In at 4.32–4.79 Å
Cs ×2 at 0.9625 0.3380 0.0896; neighbours 6 Bi at 3.79–4.46 Å, 3 In at 4.00–4.69 Å, 8 Cs at 4.07–5.78 Å
Cs ×2 at 0.3085 0.1473 0.4192; neighbours 6 Bi at 3.92–4.80 Å, 4 In at 4.01–4.68 Å, 8 Cs at 4.03–6.07 Å
Cs ×2 at 0.8188 0.5719 0.3296; neighbours 6 Bi at 3.73–4.15 Å, 7 Cs at 4.12–5.72 Å, 4 In at 4.42–4.66 Å
Cs ×2 at 0.7490 0.9045 0.2557; neighbours 2 In at 3.72–4.13 Å, 6 Bi at 3.73–4.05 Å, 8 Cs at 3.91–5.87 Å
Cs ×2 at 0.9778 0.2501 0.2515; neighbours 6 Bi at 3.72–4.51 Å, 10 Cs at 4.03–5.80 Å, 1 In at 4.80 Å
Cs ×2 at 0.0997 0.7439 0.5839; neighbours 4 In at 3.78–4.18 Å, 6 Bi at 3.80–4.12 Å, 7 Cs at 4.09–6.07 Å
Cs ×2 at 0.8789 0.3051 0.7683; neighbours 7 Bi at 3.77–4.71 Å, 4 In at 3.80–4.54 Å, 7 Cs at 3.96–5.80 Å
Cs ×2 at 0.7149 0.9018 0.9127; neighbours 4 In at 3.79–4.23 Å, 6 Bi at 3.80–4.08 Å, 6 Cs at 4.07–5.65 Å
Cs ×2 at 0.6543 0.9329 0.4149; neighbours 6 Bi at 3.89–4.15 Å, 3 In at 4.04–4.78 Å, 9 Cs at 4.09–5.78 Å
Cs ×2 at 0.8317 0.3073 0.9287; neighbours 6 Bi at 3.93–4.85 Å, 4 In at 3.98–4.78 Å, 6 Cs at 4.16–5.35 Å
Cs ×2 at 0.5184 0.4880 0.4265; neighbours 4 In at 3.79–4.74 Å, 6 Bi at 3.81–4.39 Å, 7 Cs at 4.03–5.78 Å
Cs ×2 at 0.6820 0.9672 0.7396; neighbours 6 Bi at 3.85–4.73 Å, 8 Cs at 3.96–5.87 Å, 2 In at 3.99–4.41 Å
In ×2 at 0.7754 0.7546 0.1284; neighbours 4 Bi at 2.91–3.06 Å, 1 In at 3.48 Å, 6 Cs at 3.72–4.79 Å
In ×2 at 0.4496 0.1412 0.9585; neighbours 4 Bi at 2.99–3.04 Å, 1 In at 3.48 Å, 5 Cs at 3.79–4.49 Å
In ×2 at 0.9049 0.9630 0.0361; neighbours 1 In at 2.93 Å, 3 Bi at 2.97–3.06 Å, 6 Cs at 3.85–4.78 Å
In ×2 at 0.4996 0.5970 0.2048; neighbours 4 Bi at 2.94–3.01 Å, 1 In at 3.30 Å, 5 Cs at 3.71–4.66 Å
In ×2 at 0.9657 0.1049 0.5379; neighbours 1 In at 2.95 Å, 3 Bi at 2.99–3.07 Å, 5 Cs at 3.83–4.77 Å
In ×2 at 0.1346 0.5402 0.4549; neighbours 4 Bi at 2.97–3.04 Å, 1 In at 3.45 Å, 6 Cs at 3.78–4.74 Å
In ×2 at 0.2370 0.7347 0.3648; neighbours 4 Bi at 2.93–3.03 Å, 1 In at 3.45 Å, 6 Cs at 3.80–4.78 Å
In ×2 at 0.4174 0.4113 0.2933; neighbours 4 Bi at 2.90–3.09 Å, 1 In at 3.30 Å, 7 Cs at 3.79–4.80 Å
Bi ×2 at 0.6135 0.2242 0.3233; neighbours 1 In at 2.90 Å, 9 Cs at 3.80–4.23 Å
Bi ×2 at 0.8588 0.6476 0.4665; neighbours 3 In at 2.98–3.07 Å, 6 Cs at 3.79–4.12 Å
Bi ×2 at 0.3126 0.7840 0.4721; neighbours 3 In at 3.03–3.04 Å, 7 Cs at 3.81–4.80 Å
Bi ×2 at 0.2989 0.3824 0.1894; neighbours 2 In at 2.96–3.06 Å, 8 Cs at 3.77–4.85 Å
Bi ×2 at 0.7813 0.5340 0.1903; neighbours 2 In at 2.91–2.94 Å, 7 Cs at 3.78–4.11 Å
Bi ×2 at 0.4817 0.7100 0.3090; neighbours 3 In at 2.94–3.09 Å, 6 Cs at 3.73–4.16 Å
Bi ×2 at 0.2118 0.3171 0.9806; neighbours 3 In at 3.03–3.06 Å, 7 Cs at 3.86–4.46 Å
Bi ×2 at 0.6577 0.1351 0.0380; neighbours 3 In at 2.99–3.05 Å, 6 Cs at 3.80–4.08 Å
Bi ×2 at 0.0243 0.9276 0.3547; neighbours 2 In at 2.93–2.99 Å, 8 Cs at 3.83–4.51 Å
Bi ×2 at 0.1655 0.4473 0.3507; neighbours 3 In at 2.97–3.03 Å, 6 Cs at 3.72–4.28 Å
Bi ×2 at 0.5118 0.1637 0.8537; neighbours 3 In at 2.99–3.06 Å, 7 Cs at 3.80–4.71 Å
Bi ×2 at 0.0319 0.0258 0.8575; neighbours 2 In at 2.94–2.97 Å, 8 Cs at 3.82–4.73 Å
Volume 698.5 Å³ per formula unit, formation energy -8.36 eV per formula unit

CsK2Bi
Space group Fm-3m (No. 225), 16 atoms in the conventional cell
Cell: a = 8.662 Å
Cs ×4 at 0.5000 0.0000 0.0000; neighbours 8 K at 3.75 Å, 6 Bi at 4.33 Å
K ×8 at 0.2500 0.7500 0.7500; neighbours 4 Bi at 3.75 Å, 4 Cs at 3.75 Å, 6 K at 4.33 Å
Bi ×4 at 0.0000 0.0000 0.0000; neighbours 8 K at 3.75 Å, 6 Cs at 4.33 Å
Volume 162.5 Å³ per formula unit, formation energy -1.94 eV per formula unit

CsMg6Bi
Space group Amm2 (No. 38), 16 atoms in the conventional cell
Cell: a = 6.838 Å, b = 5.176 Å, c = 13.569 Å
Cs ×2 at 0.5000 0.5000 0.0641; neighbours 2 Bi at 3.83 Å, 18 Mg at 3.83–4.57 Å, 2 Cs at 5.18 Å
Mg ×2 at 0.0000 0.5000 0.1920; neighbours 8 Mg at 3.09–3.24 Å, 1 Bi at 3.45 Å, 2 Cs at 3.83 Å
Mg ×4 at 0.7215 0.5000 0.3713; neighbours 5 Mg at 3.03–3.24 Å, 2 Bi at 3.34 Å, 3 Cs at 3.98–4.44 Å
Mg ×4 at 0.7374 0.0000 0.2494; neighbours 6 Mg at 3.07–3.25 Å, 1 Bi at 3.12 Å, 3 Cs at 3.96–4.57 Å
Mg ×2 at 0.0000 0.0000 0.0640; neighbours 6 Mg at 3.09–3.24 Å, 2 Bi at 3.10 Å, 4 Cs at 4.29 Å
Bi ×2 at 0.0000 0.0000 0.4376; neighbours 9 Mg at 3.10–3.45 Å, 2 Cs at 3.83 Å
Volume 240.1 Å³ per formula unit, formation energy 0.13 eV per formula unit

CsMg6BiO8
Space group Amm2 (No. 38), 32 atoms in the conventional cell
Cell: a = 4.185 Å, b = 4.186 Å, c = 23.457 Å
Cs ×2 at 0.0000 0.5000 0.6521; neighbours 8 O at 3.06–3.69 Å
Mg ×2 at 0.0000 0.0000 0.4264; neighbours 6 O at 1.94–2.27 Å
Mg ×2 at 0.5000 0.5000 0.4258; neighbours 6 O at 2.09–2.26 Å
Mg ×2 at 0.5000 0.0000 0.5165; neighbours 5 O at 2.03–2.10 Å
Mg ×2 at 0.5000 0.0000 0.3336; neighbours 6 O at 2.02–2.26 Å
Mg ×2 at 0.0000 0.5000 0.5139; neighbours 5 O at 1.99–2.10 Å
Mg ×2 at 0.0000 0.5000 0.3335; neighbours 6 O at 2.02–2.24 Å
Bi ×2 at 0.5000 0.5000 0.2303; neighbours 5 O at 2.13–2.39 Å
O ×2 at 0.0000 0.0000 0.5233; neighbours 5 Mg at 2.10–2.27 Å, 2 Cs at 3.67 Å
O ×2 at 0.0000 0.0000 0.3437; neighbours 5 Mg at 1.94–2.11 Å
O ×2 at 0.5000 0.5000 0.5223; neighbours 5 Mg at 2.10–2.26 Å, 2 Cs at 3.69 Å
O ×2 at 0.5000 0.5000 0.3323; neighbours 5 Mg at 2.09–2.19 Å, 1 Bi at 2.39 Å
O ×2 at 0.5000 0.0000 0.2474; neighbours 1 Mg at 2.02 Å, 2 Bi at 2.13 Å, 2 Cs at 3.06 Å
O ×2 at 0.5000 0.0000 0.4301; neighbours 6 Mg at 2.03–2.26 Å
O ×2 at 0.0000 0.5000 0.2474; neighbours 1 Mg at 2.02 Å, 2 Bi at 2.13 Å, 2 Cs at 3.06 Å
O ×2 at 0.0000 0.5000 0.4292; neighbours 6 Mg at 1.99–2.24 Å
Volume 205.5 Å³ per formula unit, formation energy -40.17 eV per formula unit

CsMgBiO3
Space group P1 (No. 1), 6 atoms in the conventional cell
Cell: a = 3.640 Å, b = 5.185 Å, c = 6.767 Å, α = 73.07 °, β = 87.94 °, γ = 87.11 °
Cs ×1 at 0.2748 0.1967 0.8887; neighbours 6 O at 2.96–3.69 Å
Mg ×1 at 0.8365 0.9130 0.4871; neighbours 4 O at 1.93–2.05 Å
Bi ×1 at 0.4247 0.5388 0.3292; neighbours 5 O at 2.11–2.76 Å
O ×1 at 0.3374 0.7395 0.5587; neighbours 2 Mg at 2.00–2.05 Å, 1 Bi at 2.11 Å, 2 Cs at 3.05–3.69 Å
O ×1 at 0.8132 0.2705 0.5208; neighbours 1 Mg at 1.93 Å, 2 Bi at 2.12–2.76 Å, 2 Cs at 2.97–3.06 Å
O ×1 at 0.8133 0.8415 0.2155; neighbours 1 Mg at 1.98 Å, 2 Bi at 2.12–2.66 Å, 2 Cs at 2.96–3.11 Å
Volume 122.0 Å³ per formula unit, formation energy -11.12 eV per formula unit